## Crystal structures (computed, ±0.05 eV per atom)

### Li4Cr3Fe5O16
Space group P1 (No. 1), 28 atoms in the conventional cell
Cell: a = 5.733 Å, b = 5.786 Å, c = 9.417 Å, α = 91.08 °, β = 90.30 °, γ = 119.30 °
Li ×1 at 0.3274 0.6743 0.1054; neighbours 4 O at 1.92–1.97 Å
Li ×1 at 0.0043 0.9915 0.0048; neighbours 4 O at 1.75–1.98 Å
Li ×1 at 0.0077 0.9972 0.5045; neighbours 4 O at 1.75–1.92 Å
Li ×1 at 0.6567 0.3288 0.6059; neighbours 4 O at 1.91–1.97 Å
Cr ×1 at 0.1553 0.8125 0.7755; neighbours 6 O at 1.78–2.08 Å
Cr ×1 at 0.6635 0.8445 0.7915; neighbours 6 O at 1.85–1.97 Å
Cr ×1 at 0.8446 0.6630 0.2899; neighbours 6 O at 1.83–1.96 Å
Fe ×1 at 0.3484 0.6600 0.5072; neighbours 6 O at 1.97–2.17 Å
Fe ×1 at 0.1856 0.3409 0.7914; neighbours 6 O at 1.92–2.11 Å
Fe ×1 at 0.6560 0.3376 0.0091; neighbours 6 O at 1.93–2.11 Å
Fe ×1 at 0.3473 0.1840 0.2823; neighbours 6 O at 1.85–2.21 Å
Fe ×1 at 0.8293 0.1654 0.2844; neighbours 6 O at 1.96–2.04 Å
O ×1 at 0.1510 0.8086 0.3989; neighbours 1 Cr at 1.83 Å, 1 Li at 1.92 Å, 2 Fe at 2.01–2.21 Å
O ×1 at 0.4821 0.9588 0.6642; neighbours 2 Cr at 1.91–1.96 Å, 1 Li at 1.96 Å, 1 Fe at 2.09 Å
O ×1 at 0.3307 0.6902 0.8966; neighbours 2 Cr at 1.88–1.95 Å, 1 Li at 1.97 Å, 1 Fe at 2.01 Å
O ×1 at 0.9987 0.9935 0.6907; neighbours 1 Li at 1.75 Å, 2 Cr at 1.87–1.94 Å, 1 Fe at 1.97 Å
O ×1 at 0.0133 0.9953 0.1910; neighbours 1 Li at 1.75 Å, 2 Fe at 1.87–1.96 Å, 1 Cr at 1.94 Å
O ×1 at 0.6786 0.8255 0.3962; neighbours 1 Cr at 1.91 Å, 1 Li at 1.92 Å, 2 Fe at 1.97–2.04 Å
O ×1 at 0.0314 0.5285 0.6610; neighbours 1 Cr at 1.78 Å, 1 Li at 1.94 Å, 2 Fe at 2.11–2.17 Å
O ×1 at 0.4883 0.5288 0.6650; neighbours 1 Li at 1.91 Å, 2 Fe at 1.96–2.01 Å, 1 Cr at 1.97 Å
O ×1 at 0.8210 0.6734 0.8907; neighbours 2 Cr at 1.89–2.01 Å, 1 Li at 1.91 Å, 1 Fe at 2.05 Å
O ×1 at 0.1763 0.3189 0.4013; neighbours 3 Fe at 1.88–2.04 Å, 1 Li at 1.91 Å
O ×1 at 0.5310 0.5040 0.1617; neighbours 1 Li at 1.94 Å, 1 Cr at 1.96 Å, 2 Fe at 2.00–2.03 Å
O ×1 at 0.9591 0.4851 0.1617; neighbours 1 Cr at 1.89 Å, 1 Li at 1.93 Å, 2 Fe at 2.01–2.07 Å
O ×1 at 0.6603 0.3353 0.3963; neighbours 2 Fe at 1.88–1.98 Å, 1 Cr at 1.96 Å, 1 Li at 1.97 Å
O ×1 at 0.3239 0.1573 0.9021; neighbours 1 Li at 1.88 Å, 2 Fe at 1.92 Å, 1 Cr at 2.08 Å
O ×1 at 0.5026 0.0418 0.1635; neighbours 3 Fe at 1.85–2.11 Å, 1 Li at 1.92 Å
O ×1 at 0.8254 0.1552 0.8991; neighbours 1 Cr at 1.85 Å, 1 Li at 1.98 Å, 2 Fe at 2.03–2.08 Å
Volume 272.3 Å³ per formula unit, formation energy -52.92 eV per formula unit

### La3Ti2N3O4
Space group I-4m2 (No. 119), 24 atoms in the conventional cell
Cell: a = 3.912 Å, c = 20.620 Å
La ×2 at 0.5000 0.0000 0.2500; neighbours 8 N at 2.77–2.83 Å, 4 O at 2.90 Å
La ×4 at 0.5000 0.0000 0.4317; neighbours 7 O at 2.36–2.80 Å, 2 N at 2.59 Å
Ti ×4 at 0.5000 0.0000 0.6569; neighbours 3 N at 1.92–1.96 Å, 3 O at 1.97–2.28 Å
N ×2 at 0.5000 0.0000 0.7500; neighbours 2 Ti at 1.92 Å, 4 La at 2.77 Å
N ×4 at 0.0000 0.0000 0.3493; neighbours 2 Ti at 1.96 Å, 4 La at 2.59–2.83 Å
O ×4 at 0.5000 0.0000 0.5463; neighbours 1 Ti at 2.28 Å, 5 La at 2.36–2.80 Å
O ×4 at 0.5000 0.5000 0.3541; neighbours 2 Ti at 1.97 Å, 4 La at 2.53–2.90 Å
Volume 157.8 Å³ per formula unit, formation energy -32.44 eV per formula unit

### Li3VF5
Space group Pnma (No. 62), 36 atoms in the conventional cell
Cell: a = 6.446 Å, b = 7.698 Å, c = 7.882 Å
Li ×8 at 0.4846 0.4242 0.7255; neighbours 4 F at 1.83–1.97 Å
Li ×4 at 0.2932 0.7500 0.0318; neighbours 5 F at 1.89–2.00 Å
V ×4 at 0.2732 0.2500 0.1027; neighbours 6 F at 2.04–2.11 Å
F ×4 at 0.4946 0.7500 0.4577; neighbours 3 Li at 1.93–1.97 Å, 1 V at 2.07 Å
F ×4 at 0.4251 0.2500 0.8756; neighbours 3 Li at 1.83–1.96 Å, 1 V at 2.04 Å
F ×4 at 0.4163 0.7500 0.8148; neighbours 1 Li at 1.89 Å, 2 V at 2.07–2.11 Å
F ×8 at 0.2777 0.9830 0.1425; neighbours 3 Li at 1.87–2.00 Å, 1 V at 2.08 Å
Volume 97.8 Å³ per formula unit, formation energy -27.43 eV per formula unit

### MgCo4As4S4
Space group R3 (No. 146), 39 atoms in the conventional cell
Cell: a = 8.045 Å, c = 10.507 Å
Mg ×3 at 0.6667 0.3333 0.5388; neighbours 1 As at 2.29 Å, 3 S at 2.31 Å
Co ×9 at 0.1692 0.8363 0.3382; neighbours 3 S at 2.26–2.70 Å, 3 As at 2.39–2.49 Å
Co ×3 at 0.3333 0.6667 0.6459; neighbours 3 As at 2.34 Å, 3 S at 2.52 Å
As ×9 at 0.4105 0.0854 0.2018; neighbours 3 Co at 2.34–2.44 Å, 1 S at 2.35 Å
As ×3 at 0.6667 0.3333 0.7566; neighbours 1 S at 2.21 Å, 1 Mg at 2.29 Å, 3 Co at 2.49 Å
S ×9 at 0.6013 0.9189 0.7789; neighbours 3 Co at 2.26–2.70 Å, 1 Mg at 2.31 Å, 1 As at 2.35 Å
S ×3 at 0.3333 0.6667 0.3004; neighbours 1 As at 2.21 Å, 3 Co at 2.36 Å
Volume 196.3 Å³ per formula unit, formation energy -3.80 eV per formula unit

### K5Na3Ta7NbO20
Space group P1 (No. 1), 144 atoms in the conventional cell
Cell: a = 11.197 Å, b = 11.302 Å, c = 17.536 Å, α = 108.68 °, β = 108.41 °, γ = 90.07 °
K: neighbours 8 to 10 O at 2.53–3.18 Å
Na: neighbours 7 to 10 O at 2.33–3.02 Å
Ta: neighbours 4 to 6 O at 1.81–2.26 Å
Nb: neighbours 3 to 4 O at 1.86–2.14 Å, 0 to 1 Nb at 2.54 Å
O: neighbours 0 to 2 Ta at 1.81–2.26 Å, 0 to 4 Na at 2.33–3.02 Å, 0 to 4 K at 2.53–3.18 Å, 0 to 2 Nb at 1.86–2.14 Å
Volume 495.4 Å³ per formula unit, formation energy -89.90 eV per formula unit

### ZnCl2
Space group P4_2/nmc (No. 137), 6 atoms in the conventional cell, origin choice 2
Cell: a = 3.679 Å, c = 10.534 Å
Zn ×2 at 0.7500 0.2500 0.2500; neighbours 4 Cl at 2.28 Å
Cl ×4 at 0.2500 0.2500 0.3777; neighbours 2 Zn at 2.28 Å
Volume 71.3 Å³ per formula unit, formation energy -4.35 eV per formula unit

### Fe5O3F7
Space group P1 (No. 1), 30 atoms in the conventional cell
Cell: a = 4.659 Å, b = 4.659 Å, c = 15.506 Å, α = 90.50 °, β = 90.50 °, γ = 90.13 °
Fe ×1 at 0.0264 0.0480 0.9929; neighbours 2 O at 1.85–1.92 Å, 4 F at 1.98–2.09 Å
Fe ×1 at 0.9735 0.9766 0.1997; neighbours 1 O at 1.92 Å, 5 F at 2.04–2.14 Å
Fe ×1 at 0.9601 0.9806 0.4075; neighbours 2 O at 1.88–1.90 Å, 4 F at 2.01–2.08 Å
Fe ×1 at 0.9759 0.0275 0.6009; neighbours 2 O at 1.88 Å, 4 F at 1.99–2.15 Å
Fe ×1 at 0.9755 0.0281 0.7988; neighbours 2 O at 1.87 Å, 4 F at 1.99–2.14 Å
Fe ×1 at 0.4970 0.5076 0.1013; neighbours 2 O at 1.96–2.00 Å, 4 F at 2.05–2.23 Å
Fe ×1 at 0.5264 0.4812 0.4923; neighbours 2 O at 1.89 Å, 4 F at 2.03–2.10 Å
Fe ×1 at 0.5149 0.5247 0.2972; neighbours 2 O at 1.83–1.91 Å, 4 F at 2.00–2.22 Å
Fe ×1 at 0.5159 0.4885 0.6997; neighbours 1 O at 1.96 Å, 5 F at 2.06–2.10 Å
Fe ×1 at 0.5206 0.4762 0.9077; neighbours 2 O at 1.85–1.89 Å, 4 F at 1.99–2.11 Å
O ×1 at 0.8020 0.1873 0.5021; neighbours 3 Fe at 1.89–1.90 Å
O ×1 at 0.8124 0.1918 0.7001; neighbours 3 Fe at 1.87–1.96 Å
O ×1 at 0.8182 0.2043 0.8971; neighbours 3 Fe at 1.88–1.92 Å
O ×1 at 0.6784 0.6879 0.2026; neighbours 3 Fe at 1.83–1.96 Å
O ×1 at 0.6843 0.6853 0.3994; neighbours 3 Fe at 1.88–1.91 Å
O ×1 at 0.3183 0.3178 0.9981; neighbours 3 Fe at 1.85–2.00 Å
F ×1 at 0.8146 0.2006 0.0934; neighbours 3 Fe at 1.98–2.09 Å
F ×1 at 0.7838 0.1893 0.3072; neighbours 3 Fe at 2.01–2.13 Å
F ×1 at 0.7234 0.7226 0.9939; neighbours 3 Fe at 1.99–2.22 Å
F ×1 at 0.7028 0.6940 0.5951; neighbours 3 Fe at 2.01–2.09 Å
F ×1 at 0.7041 0.6983 0.8058; neighbours 3 Fe at 1.99–2.09 Å
F ×1 at 0.2799 0.2879 0.2104; neighbours 3 Fe at 2.04–2.23 Å
F ×1 at 0.2867 0.2846 0.3991; neighbours 3 Fe at 2.03–2.22 Å
F ×1 at 0.3063 0.2989 0.5935; neighbours 3 Fe at 1.99–2.10 Å
F ×1 at 0.3103 0.3014 0.8045; neighbours 3 Fe at 2.01–2.09 Å
F ×1 at 0.1891 0.8209 0.0913; neighbours 3 Fe at 2.01–2.09 Å
F ×1 at 0.1986 0.7882 0.5045; neighbours 3 Fe at 2.07–2.14 Å
F ×1 at 0.1819 0.7918 0.3092; neighbours 3 Fe at 2.00–2.14 Å
F ×1 at 0.2156 0.8072 0.8944; neighbours 3 Fe at 2.09–2.12 Å
F ×1 at 0.2031 0.8008 0.7002; neighbours 3 Fe at 2.06–2.15 Å
Volume 168.2 Å³ per formula unit, formation energy -33.28 eV per formula unit

### MgSi2
Space group C2/m (No. 12), 12 atoms in the conventional cell
Cell: a = 9.666 Å, b = 3.965 Å, c = 6.276 Å, β = 115.69 °
Mg ×4 at 0.6407 0.5000 0.7936; neighbours 8 Si at 2.69–2.97 Å, 3 Mg at 3.22–3.51 Å
Si ×4 at 0.8412 0.0000 0.7663; neighbours 3 Si at 2.42–2.49 Å, 4 Mg at 2.69–2.83 Å
Si ×4 at 0.5977 0.0000 0.4173; neighbours 4 Si at 2.42–2.52 Å, 4 Mg at 2.89–2.97 Å
Volume 54.2 Å³ per formula unit, formation energy 0.50 eV per formula unit